# Crystal structure (calculated, ±0.03 eV/atom)

### Fe3O2F4
Space group C2 (No. 5), 36 atoms in the conventional cell
Cell: a = 8.984 Å, b = 6.614 Å, c = 7.312 Å, β = 112.16 °
Fe ×4 at 0.6869 0.0122 0.1564; neighbours 2 O at 1.85–1.91 Å, 4 F at 2.03–2.19 Å
Fe ×4 at 0.3344 0.9783 0.3137; neighbours 2 O at 1.87–1.89 Å, 4 F at 2.01–2.14 Å
Fe ×2 at 0.5000 0.5232 0.5000; neighbours 2 O at 1.88 Å, 4 F at 1.97–2.12 Å
Fe ×2 at 0.5000 0.5091 0.0000; neighbours 2 O at 1.98 Å, 4 F at 2.08–2.13 Å
O ×4 at 0.2310 0.0026 0.0405; neighbours 3 Fe at 1.85–1.98 Å
O ×4 at 0.6619 0.6939 0.6667; neighbours 3 Fe at 1.88–1.91 Å
F ×4 at 0.3388 0.2954 0.3377; neighbours 3 Fe at 2.08–2.12 Å
F ×4 at 0.8909 0.9935 0.6868; neighbours 3 Fe at 1.97–2.13 Å
F ×4 at 0.5712 0.0002 0.3710; neighbours 3 Fe at 2.01–2.19 Å
F ×2 at 0.5000 0.1930 0.0000; neighbours 3 Fe at 2.03–2.09 Å
F ×2 at 0.5000 0.8230 0.0000; neighbours 3 Fe at 2.06–2.08 Å
Volume 100.6 Å³ per formula unit, formation energy -2.184 eV/atom